# Relaxed crystal structures (computed, ±1.2 kcal/mol per atom)

### CuH36N9S8I2O12
Space group I-42d (No. 122), 272 atoms in the conventional cell
Cell: a = 13.071 Å, c = 16.481 Å
Cu ×4 at 0.5000 0.5000 0.5000; neighbours 4 S at 2.37 Å
H ×16 at 0.0029 0.9360 0.4641; neighbours 1 N at 1.03 Å
H ×16 at 0.9402 0.9778 0.2282; neighbours 1 N at 1.02 Å
H ×16 at 0.9788 0.0603 0.3001; neighbours 1 N at 1.03 Å
H ×16 at 0.5045 0.2439 0.5737; neighbours 1 N at 1.03 Å
H ×16 at 0.5959 0.1871 0.6289; neighbours 1 N at 1.03 Å
H ×16 at 0.7659 0.7248 0.5534; neighbours 1 N at 1.02 Å
H ×16 at 0.6982 0.8013 0.4947; neighbours 1 N at 1.03 Å
H ×16 at 0.7938 0.8507 0.5509; neighbours 1 N at 1.03 Å
H ×16 at 0.8208 0.7740 0.4715; neighbours 1 N at 1.03 Å
S ×16 at 0.6307 0.5783 0.5780; neighbours 1 S at 2.01 Å, 1 Cu at 2.37 Å
S ×16 at 0.7445 0.4776 0.5972; neighbours 3 O at 1.47 Å, 1 S at 2.01 Å
I ×8 at 0.0101 0.7500 0.6250
N ×4 at 0.0000 0.0000 0.5000; neighbours 4 H at 1.03 Å
N ×8 at 0.0000 0.0000 0.2640; neighbours 4 H at 1.02 Å
N ×8 at 0.5490 0.2500 0.6250; neighbours 4 H at 1.03 Å
N ×16 at 0.7701 0.7885 0.5178; neighbours 4 H at 1.02 Å
O ×16 at 0.7054 0.3924 0.6460; neighbours 1 S at 1.47 Å
O ×16 at 0.8274 0.5327 0.6393; neighbours 1 S at 1.47 Å
O ×16 at 0.7834 0.4406 0.5187; neighbours 1 S at 1.47 Å
Volume 703.9 Å³ per formula unit, formation energy −1100 kcal/mol

### CuH16I2O16
Space group P2_1/c (No. 14), 70 atoms in the conventional cell
Cell: a = 10.615 Å, b = 5.445 Å, c = 11.513 Å, β = 111.67 °
Cu ×2 at 0.5000 0.5000 0.0000; neighbours 6 O at 1.96–2.34 Å
H ×4 at 0.0165 0.8363 0.3248; neighbours 1 O at 0.99 Å
H ×4 at 0.8672 0.0783 0.3959; neighbours 1 O at 0.99 Å
H ×4 at 0.7478 0.6105 0.1066; neighbours 1 O at 0.98 Å
H ×4 at 0.6903 0.7493 0.9756; neighbours 1 O at 0.99 Å
H ×4 at 0.7068 0.2168 0.1623; neighbours 1 O at 0.97 Å
H ×4 at 0.6091 0.0048 0.1031; neighbours 1 O at 0.97 Å
H ×4 at 0.5484 0.6338 0.2262; neighbours 1 O at 0.97 Å
H ×4 at 0.3896 0.6523 0.1578; neighbours 1 O at 0.97 Å
I ×4 at 0.8761 0.5180 0.3771; neighbours 6 O at 1.78–1.97 Å, 1 I at 3.08 Å
O ×4 at 0.9383 0.8344 0.3525; neighbours 1 H at 0.99 Å, 1 I at 1.90 Å
O ×4 at 0.8155 0.2117 0.4162; neighbours 1 H at 0.99 Å, 1 I at 1.90 Å
O ×4 at 0.8577 0.4171 0.2225; neighbours 1 I at 1.80 Å
O ×4 at 0.7145 0.6505 0.3519; neighbours 1 I at 1.78 Å
O ×4 at 0.0629 0.3999 0.4435; neighbours 2 I at 1.95–1.97 Å
O ×4 at 0.6676 0.6924 0.0472; neighbours 2 H at 0.98 Å, 1 Cu at 1.96 Å
O ×4 at 0.6113 0.1736 0.1302; neighbours 2 H at 0.97 Å, 1 Cu at 2.34 Å
O ×4 at 0.4751 0.6567 0.1456; neighbours 2 H at 0.97 Å, 1 Cu at 1.98 Å
Volume 309.2 Å³ per formula unit, formation energy −686 kcal/mol

### CuHIO4
Space group Pnma (No. 62), 28 atoms in the conventional cell
Cell: a = 10.860 Å, b = 6.709 Å, c = 4.686 Å
Cu ×4 at 0.0000 0.0000 0.5000; neighbours 4 O at 1.94–1.97 Å
H ×4 at 0.0003 0.2500 0.8970; neighbours 1 O at 0.98 Å
I ×4 at 0.7578 0.2500 0.5100; neighbours 3 O at 1.80–1.84 Å
O ×4 at 0.6157 0.2500 0.3126; neighbours 1 I at 1.80 Å
O ×8 at 0.8384 0.0489 0.3197; neighbours 1 I at 1.84 Å, 1 Cu at 1.97 Å
O ×4 at 0.9731 0.2500 0.6985; neighbours 1 H at 0.98 Å, 2 Cu at 1.94 Å
Volume 85.4 Å³ per formula unit, formation energy −108 kcal/mol

### K2CuH4
Space group I4/mmm (No. 139), 14 atoms in the conventional cell
Cell: a = 3.820 Å, c = 12.950 Å
K ×4 at 0.5000 0.5000 0.8597; neighbours 9 H at 2.64–2.99 Å
Cu ×2 at 0.0000 0.0000 0.0000; neighbours 6 H at 1.67–1.91 Å
H ×4 at 0.5000 0.5000 0.6291; neighbours 1 Cu at 1.67 Å, 5 K at 2.71–2.99 Å
H ×4 at 0.0000 0.5000 0.5000; neighbours 2 Cu at 1.91 Å, 4 K at 2.64 Å
Volume 94.5 Å³ per formula unit, formation energy 0 kcal/mol

### KCuH2PO5
Space group P2_1/c (No. 14), 40 atoms in the conventional cell
Cell: a = 10.475 Å, b = 6.755 Å, c = 6.665 Å, β = 93.53 °
K ×4 at 0.8155 0.9237 0.0452; neighbours 9 O at 2.66–3.50 Å
Cu ×4 at 0.4935 0.2965 0.7208; neighbours 4 O at 1.91–1.97 Å
P ×4 at 0.6770 0.0324 0.5020; neighbours 4 O at 1.50–1.58 Å
H ×4 at 0.9136 0.1170 0.6666; neighbours 1 O at 0.97 Å
H ×4 at 0.9004 0.2763 0.8342; neighbours 1 O at 0.98 Å
O ×4 at 0.8132 0.0312 0.4431; neighbours 1 P at 1.50 Å, 2 K at 2.75–3.15 Å
O ×4 at 0.6627 0.8860 0.6761; neighbours 1 P at 1.54 Å, 1 Cu at 1.91 Å, 2 K at 2.81–2.86 Å
O ×4 at 0.5836 0.9638 0.3197; neighbours 1 P at 1.58 Å, 2 Cu at 1.95–1.97 Å, 1 K at 3.14 Å
O ×4 at 0.6311 0.2432 0.5516; neighbours 1 P at 1.54 Å, 1 Cu at 1.92 Å, 1 K at 2.97 Å
O ×4 at 0.9524 0.1652 0.7937; neighbours 2 H at 0.97 Å, 3 K at 2.66–3.50 Å
Volume 117.7 Å³ per formula unit, formation energy −422 kcal/mol

### K3Cu2HP4O14
Space group P1 (No. 1), 24 atoms in the conventional cell
Cell: a = 5.245 Å, b = 5.490 Å, c = 12.685 Å, α = 89.80 °, β = 79.50 °, γ = 62.63 °
K ×1 at 0.9911 0.9549 0.4887; neighbours 11 O at 2.68–3.50 Å
K ×1 at 0.7945 0.8523 0.0670; neighbours 10 O at 2.72–3.20 Å
K ×1 at 0.1994 0.1543 0.9423; neighbours 9 O at 2.75–2.93 Å
Cu ×1 at 0.0248 0.2213 0.2210; neighbours 5 O at 1.94–2.22 Å
Cu ×1 at 0.9612 0.7808 0.7809; neighbours 5 O at 1.94–2.22 Å
P ×1 at 0.4127 0.5313 0.1596; neighbours 4 O at 1.50–1.61 Å
P ×1 at 0.5852 0.4724 0.8425; neighbours 4 O at 1.50–1.62 Å
P ×1 at 0.4403 0.2844 0.3531; neighbours 4 O at 1.50–1.63 Å
P ×1 at 0.5517 0.7165 0.6496; neighbours 4 O at 1.50–1.60 Å
H ×1 at 0.5575 0.5162 0.5002; neighbours 1 O at 1.04 Å
O ×1 at 0.3495 0.5602 0.2891; neighbours 2 P at 1.61–1.63 Å, 1 K at 3.03 Å
O ×1 at 0.6573 0.4439 0.7121; neighbours 2 P at 1.60–1.62 Å, 1 K at 3.50 Å
O ×1 at 0.7463 0.3768 0.1222; neighbours 1 P at 1.53 Å, 1 Cu at 1.99 Å, 3 K at 2.78–2.85 Å
O ×1 at 0.2513 0.6310 0.8755; neighbours 1 P at 1.53 Å, 1 Cu at 1.98 Å, 3 K at 2.86–2.89 Å
O ×1 at 0.2689 0.3626 0.1284; neighbours 1 P at 1.53 Å, 1 Cu at 1.99 Å, 3 K at 2.78–2.93 Å
O ×1 at 0.7284 0.6386 0.8761; neighbours 1 P at 1.53 Å, 1 Cu at 1.97 Å, 3 K at 2.84–2.93 Å
O ×1 at 0.2849 0.8166 0.1235; neighbours 1 P at 1.50 Å, 1 Cu at 2.22 Å, 3 K at 2.72–2.92 Å
O ×1 at 0.7120 0.1864 0.8772; neighbours 1 P at 1.50 Å, 1 Cu at 2.22 Å, 3 K at 2.75–2.99 Å
O ×1 at 0.7591 0.0927 0.3015; neighbours 1 P at 1.52 Å, 1 Cu at 1.97 Å, 2 K at 2.81–3.20 Å
O ×1 at 0.2219 0.8680 0.6770; neighbours 1 P at 1.50 Å, 1 Cu at 1.94 Å, 1 K at 2.81 Å
O ×1 at 0.2351 0.1699 0.3371; neighbours 1 P at 1.52 Å, 1 Cu at 1.94 Å, 1 K at 2.68 Å
O ×1 at 0.7025 0.8750 0.6780; neighbours 1 P at 1.50 Å, 1 Cu at 1.95 Å, 1 K at 2.74 Å
O ×1 at 0.3986 0.3822 0.4686; neighbours 1 P at 1.50 Å, 2 K at 2.85–2.97 Å
O ×1 at 0.6658 0.6114 0.5289; neighbours 1 H at 1.04 Å, 1 P at 1.55 Å, 3 K at 3.06–3.29 Å
Volume 317.6 Å³ per formula unit, formation energy −1234 kcal/mol

### K2CuH8P4O15
Space group C2/m (No. 12), 60 atoms in the conventional cell
Cell: a = 9.361 Å, b = 11.844 Å, c = 6.355 Å, β = 104.09 °
K ×4 at 0.7024 0.0000 0.5809; neighbours 8 O at 2.75–2.95 Å
Cu ×2 at 0.5000 0.0000 0.0000; neighbours 6 O at 1.99–2.37 Å
P ×8 at 0.5111 0.2405 0.1757; neighbours 3 O at 1.50–1.57 Å, 1 P at 2.19 Å
H ×8 at 0.2511 0.7537 0.2683; neighbours 1 O at 1.01 Å
H ×8 at 0.1887 0.0658 0.8963; neighbours 1 O at 0.97 Å
O ×8 at 0.3910 0.3087 0.2328; neighbours 1 P at 1.50 Å
O ×8 at 0.5152 0.1155 0.2317; neighbours 1 P at 1.52 Å, 1 Cu at 1.99 Å, 2 K at 2.82–2.93 Å
O ×8 at 0.6622 0.2979 0.2831; neighbours 1 H at 1.01 Å, 1 P at 1.57 Å, 1 K at 2.75 Å
O ×4 at 0.2425 0.0000 0.9662; neighbours 2 H at 0.97 Å, 1 Cu at 2.37 Å, 1 K at 2.80 Å
O ×2 at 0.0000 0.0000 0.5000; neighbours 2 K at 2.95 Å
Volume 341.7 Å³ per formula unit, formation energy −1119 kcal/mol

### RbKCuH12Se2O14
Space group P2_1 (No. 4), 62 atoms in the conventional cell
Cell: a = 6.329 Å, b = 12.259 Å, c = 9.161 Å, β = 103.66 °
K ×2 at 0.1558 0.1610 0.1061; neighbours 8 O at 2.72–3.47 Å
Rb ×2 at 0.8503 0.8390 0.3928; neighbours 8 O at 2.86–3.35 Å
Cu ×2 at 0.4979 0.5003 0.2499; neighbours 6 O at 1.94–2.30 Å
H ×2 at 0.1696 0.4088 0.0343; neighbours 1 O at 0.97 Å
H ×2 at 0.8215 0.5909 0.4730; neighbours 1 O at 0.97 Å
H ×2 at 0.4922 0.3149 0.3789; neighbours 1 O at 0.98 Å
H ×2 at 0.5007 0.6831 0.1107; neighbours 1 O at 0.98 Å
H ×2 at 0.5702 0.4016 0.5073; neighbours 1 O at 0.99 Å
H ×2 at 0.4233 0.5911 0.9898; neighbours 1 O at 0.99 Å
H ×2 at 0.3817 0.3682 0.9932; neighbours 1 O at 0.97 Å
H ×2 at 0.6085 0.6274 0.5168; neighbours 1 O at 0.97 Å
H ×2 at 0.1805 0.6359 0.2226; neighbours 1 O at 0.98 Å
H ×2 at 0.8156 0.3651 0.2699; neighbours 1 O at 0.98 Å
H ×2 at 0.1845 0.5576 0.3580; neighbours 1 O at 0.98 Å
H ×2 at 0.8138 0.4497 0.1426; neighbours 1 O at 0.98 Å
Se ×2 at 0.7623 0.3625 0.8361; neighbours 4 O at 1.63 Å
Se ×2 at 0.2333 0.6366 0.6749; neighbours 4 O at 1.63 Å
O ×2 at 0.3125 0.3777 0.0767; neighbours 2 H at 0.97 Å, 1 Cu at 2.30 Å, 1 K at 2.87 Å
O ×2 at 0.6750 0.6184 0.4320; neighbours 2 H at 0.97 Å, 1 Cu at 2.29 Å, 1 Rb at 2.98 Å
O ×2 at 0.7359 0.4264 0.6765; neighbours 1 Se at 1.63 Å, 1 Rb at 3.03 Å, 1 K at 3.47 Å
O ×2 at 0.2510 0.5614 0.8243; neighbours 1 Se at 1.63 Å, 1 K at 3.05 Å, 1 Rb at 3.35 Å
O ×2 at 0.2178 0.5612 0.2589; neighbours 2 H at 0.98 Å, 1 Cu at 1.94 Å
O ×2 at 0.7793 0.4414 0.2411; neighbours 2 H at 0.98 Å, 1 Cu at 1.94 Å
O ×2 at 0.4681 0.3899 0.4093; neighbours 2 H at 0.98 Å, 1 Cu at 2.03 Å, 1 Rb at 3.08 Å
O ×2 at 0.5274 0.6070 0.0860; neighbours 2 H at 0.98 Å, 1 Cu at 2.03 Å, 1 K at 3.04 Å
O ×2 at 0.5255 0.3194 0.8568; neighbours 1 Se at 1.64 Å, 1 Rb at 2.89 Å
O ×2 at 0.4748 0.6787 0.6622; neighbours 1 Se at 1.64 Å, 1 K at 2.77 Å
O ×2 at 0.8739 0.4461 0.9721; neighbours 1 Se at 1.64 Å, 1 K at 2.72 Å
O ×2 at 0.1186 0.5646 0.5265; neighbours 1 Se at 1.64 Å, 1 Rb at 2.86 Å
O ×2 at 0.9241 0.2572 0.8418; neighbours 1 Se at 1.64 Å, 1 K at 2.78 Å, 1 Rb at 3.02 Å
O ×2 at 0.0769 0.7421 0.6829; neighbours 1 Se at 1.64 Å, 1 K at 2.87 Å, 1 Rb at 2.95 Å
Volume 345.3 Å³ per formula unit, formation energy −859 kcal/mol